Relaxed crystal structures (calculated, from a machine-learned potential, ±5 kJ/mol per atom)

Cr4Au10Zn89
Space group F-43m (No. 216), 412 atoms in the conventional cell
Cell: a = 18.362 Å
Zn ×16 at 0.0534 0.5534 0.4466
Zn ×24 at 0.0000 0.6846 0.5000
Zn ×48 at 0.0239 0.6547 0.3453
Zn ×24 at 0.7500 0.6451 0.2500
Zn ×48 at 0.2758 0.6085 0.8915
Zn ×4 at 0.0000 0.0000 0.5000
Zn ×16 at 0.9144 0.9144 0.5856
Zn ×48 at 0.1533 0.5480 0.9520
Zn ×48 at 0.0248 0.6885 0.8115
Zn ×16 at 0.3191 0.8191 0.1809
Zn ×16 at 0.1707 0.6707 0.3293
Zn ×48 at 0.7698 0.5834 0.9166
Cr ×16 at 0.1489 0.6489 0.8511
Au ×16 at 0.9136 0.9136 0.0864
Au ×24 at 0.2500 0.5801 0.2500
Volume 1547.8 Å³ per formula unit, formation energy -794 kJ/mol

---

Al4HP5N2O21
Space group P2_1 (No. 4), 66 atoms in the conventional cell
Cell: a = 5.068 Å, b = 21.621 Å, c = 8.294 Å, β = 91.94 °
Al ×2 at 0.4987 0.6580 0.1598; neighbours 4 O at 1.73–1.75 Å
Al ×2 at 0.4492 0.4252 0.5314; neighbours 5 O at 1.74–2.08 Å
Al ×2 at 0.9698 0.8241 0.9995; neighbours 6 O at 1.78–2.21 Å
Al ×2 at 0.9938 0.5908 0.6584; neighbours 4 O at 1.71–1.76 Å
P ×2 at 0.9777 0.6768 0.9559; neighbours 4 O at 1.50–1.53 Å
P ×2 at 0.4603 0.7961 0.2376; neighbours 4 O at 1.49–1.57 Å
P ×2 at 0.9564 0.4536 0.7339; neighbours 4 O at 1.50–1.59 Å
P ×2 at 0.4685 0.5699 0.4536; neighbours 4 O at 1.52 Å
P ×2 at 0.4693 0.8827 0.8204; neighbours 4 O at 1.50–1.58 Å
H ×2 at 0.5943 0.9740 0.8912; neighbours 1 O at 0.97 Å
N ×2 at 0.2123 0.7533 0.6022; neighbours 1 N at 1.10 Å
N ×2 at 0.0196 0.7513 0.5376; neighbours 1 N at 1.10 Å
O ×2 at 0.2660 0.6631 0.0028; neighbours 1 P at 1.53 Å, 1 Al at 1.73 Å
O ×2 at 0.9160 0.6479 0.7913; neighbours 1 P at 1.52 Å, 1 Al at 1.71 Å
O ×2 at 0.9219 0.7449 0.9456; neighbours 1 P at 1.50 Å, 1 Al at 1.78 Å
O ×2 at 0.8057 0.6457 0.0805; neighbours 1 P at 1.53 Å, 1 Al at 1.73 Å
O ×2 at 0.1814 0.8092 0.1853; neighbours 1 P at 1.49 Å, 1 Al at 1.88 Å
O ×2 at 0.5063 0.7277 0.2673; neighbours 1 P at 1.51 Å, 1 Al at 1.75 Å
O ×2 at 0.5488 0.8333 0.3934; neighbours 1 P at 1.57 Å, 1 Al at 2.08 Å
O ×2 at 0.6707 0.8261 0.1371; neighbours 1 P at 1.52 Å, 1 Al at 1.93 Å
O ×2 at 0.0224 0.5206 0.7655; neighbours 1 P at 1.51 Å, 1 Al at 1.76 Å
O ×2 at 0.0413 0.4183 0.8963; neighbours 1 P at 1.59 Å, 1 Al at 2.21 Å
O ×2 at 0.1271 0.4220 0.6139; neighbours 1 P at 1.50 Å, 1 Al at 1.79 Å
O ×2 at 0.6683 0.4443 0.6947; neighbours 1 P at 1.50 Å, 1 Al at 1.77 Å
O ×2 at 0.3991 0.5018 0.4476; neighbours 1 P at 1.52 Å, 1 Al at 1.81 Å
O ×2 at 0.4242 0.5968 0.2849; neighbours 1 P at 1.52 Å, 1 Al at 1.73 Å
O ×2 at 0.2937 0.6040 0.5710; neighbours 1 P at 1.53 Å, 1 Al at 1.73 Å
O ×2 at 0.7559 0.5799 0.5071; neighbours 1 P at 1.52 Å, 1 Al at 1.73 Å
O ×2 at 0.7456 0.8578 0.8471; neighbours 1 P at 1.51 Å, 1 Al at 1.82 Å
O ×2 at 0.5801 0.3924 0.3607; neighbours 1 P at 1.53 Å, 1 Al at 1.74 Å
O ×2 at 0.2544 0.8439 0.8873; neighbours 1 P at 1.50 Å, 1 Al at 1.79 Å
O ×2 at 0.4440 0.9474 0.9081; neighbours 1 H at 0.97 Å, 1 P at 1.58 Å
O ×2 at 0.0510 0.5120 0.1778
Volume 454.2 Å³ per formula unit, formation energy -7332 kJ/mol

---

Na2CuFeF7
Space group C2/c (No. 15), 176 atoms in the conventional cell
Cell: a = 12.312 Å, b = 7.341 Å, c = 24.482 Å, β = 98.56 °
Na ×8 at 0.7468 0.9554 0.7461; neighbours 8 F at 2.27–2.87 Å
Na ×8 at 0.8723 0.0020 0.1225; neighbours 8 F at 2.16–2.87 Å
Na ×4 at 0.5000 0.0000 0.0000; neighbours 8 F at 2.18–2.86 Å
Na ×4 at 0.0000 0.0000 0.5000; neighbours 8 F at 2.36–2.74 Å
Na ×4 at 0.5000 0.2857 0.2500; neighbours 8 F at 2.40–2.82 Å
Na ×4 at 0.2500 0.2500 0.5000; neighbours 8 F at 2.40–2.84 Å
Fe ×8 at 0.3737 0.7376 0.8744; neighbours 6 F at 1.90–1.95 Å
Fe ×4 at 0.5000 0.7515 0.2500; neighbours 6 F at 1.92 Å
Fe ×4 at 0.2500 0.7500 0.5000; neighbours 6 F at 1.89–1.95 Å
Cu ×8 at 0.6264 0.7567 0.1259; neighbours 6 F at 1.91–2.15 Å
Cu ×8 at 0.3777 0.0083 0.1277; neighbours 6 F at 1.91–2.16 Å
F ×8 at 0.4850 0.8038 0.6452; neighbours 1 Cu at 1.91 Å, 1 Fe at 1.93 Å, 2 Na at 2.63–2.65 Å
F ×8 at 0.5893 0.9447 0.2854; neighbours 1 Fe at 1.92 Å, 1 Cu at 2.16 Å, 2 Na at 2.40–2.82 Å
F ×8 at 0.6121 0.7438 0.2025; neighbours 1 Cu at 1.91 Å, 1 Fe at 1.93 Å, 2 Na at 2.47–2.87 Å
F ×8 at 0.1698 0.0368 0.9676; neighbours 1 Fe at 1.95 Å, 3 Na at 2.21–2.41 Å
F ×8 at 0.4793 0.1611 0.6045; neighbours 2 Cu at 1.91 Å, 2 Na at 2.86 Å
F ×8 at 0.6542 0.9168 0.9579; neighbours 1 Fe at 1.89 Å, 1 Cu at 2.15 Å, 2 Na at 2.37–2.84 Å
F ×8 at 0.3359 0.6869 0.7958; neighbours 1 Fe at 1.95 Å, 3 Na at 2.27–2.46 Å
F ×8 at 0.5926 0.2169 0.0464; neighbours 1 Fe at 1.95 Å, 3 Na at 2.18–2.55 Å
F ×8 at 0.9166 0.0600 0.2097; neighbours 1 Fe at 1.92 Å, 3 Na at 2.16–2.40 Å
F ×8 at 0.2697 0.8236 0.1082; neighbours 1 Cu at 1.91 Å, 1 Fe at 1.93 Å, 2 Na at 2.68 Å
F ×8 at 0.3103 0.9720 0.8576; neighbours 1 Fe at 1.91 Å, 1 Cu at 2.15 Å, 2 Na at 2.38–2.53 Å
F ×8 at 0.2750 0.1821 0.1481; neighbours 2 Cu at 1.91 Å, 2 Na at 2.75–2.83 Å
F ×8 at 0.0575 0.9913 0.1076; neighbours 1 Fe at 1.90 Å, 1 Cu at 2.15 Å, 2 Na at 2.36–2.63 Å
F ×8 at 0.6409 0.7615 0.0491; neighbours 1 Cu at 1.92 Å, 1 Fe at 1.93 Å, 2 Na at 2.63–2.74 Å
Volume 136.8 Å³ per formula unit, formation energy -2731 kJ/mol

---

CaVSiO5
Space group Cc (No. 9), 32 atoms in the conventional cell
Cell: a = 6.499 Å, b = 8.654 Å, c = 6.991 Å, β = 114.01 °
Ca ×4 at 0.4974 0.8365 0.2519; neighbours 8 O at 2.32–3.11 Å
V ×4 at 0.4999 0.5077 0.0213; neighbours 6 O at 1.66–2.03 Å
Si ×4 at 0.4998 0.1849 0.2468; neighbours 4 O at 1.63 Å
O ×4 at 0.5038 0.5681 0.2476; neighbours 2 V at 1.66–2.03 Å, 1 Ca at 2.32 Å
O ×4 at 0.3141 0.0681 0.0828; neighbours 1 Si at 1.63 Å, 1 V at 1.98 Å, 2 Ca at 2.39–3.11 Å
O ×4 at 0.6867 0.9334 0.9053; neighbours 1 Si at 1.63 Å, 1 V at 1.97 Å, 1 Ca at 2.36 Å
O ×4 at 0.3932 0.2894 0.3791; neighbours 1 Si at 1.64 Å, 1 V at 2.00 Å, 2 Ca at 2.39–2.65 Å
O ×4 at 0.6043 0.7082 0.6152; neighbours 1 Si at 1.63 Å, 1 V at 2.00 Å, 2 Ca at 2.37–2.59 Å
Volume 89.8 Å³ per formula unit, formation energy -2392 kJ/mol

---

Sb3ClO4
Space group P2/c (No. 13), 16 atoms in the conventional cell
Cell: a = 9.571 Å, b = 5.276 Å, c = 5.573 Å, β = 94.58 °
Sb ×4 at 0.2955 0.2933 0.2030; neighbours 3 O at 1.96–2.07 Å
Sb ×2 at 0.0000 0.1851 0.7500; neighbours 4 O at 2.03–2.25 Å
Cl ×2 at 0.5000 0.2872 0.7500
O ×4 at 0.1181 0.9170 0.6017; neighbours 3 Sb at 2.03–2.25 Å
O ×4 at 0.2085 0.5323 0.9634; neighbours 2 Sb at 1.96 Å
Volume 140.3 Å³ per formula unit, formation energy -1104 kJ/mol

---

SrTm2O4
Space group Pnma (No. 62), 28 atoms in the conventional cell
Cell: a = 9.974 Å, b = 3.357 Å, c = 11.782 Å
Sr ×4 at 0.2535 0.2500 0.8498; neighbours 8 O at 2.58–2.84 Å
Tm ×4 at 0.5783 0.7500 0.8909; neighbours 6 O at 2.19–2.31 Å
Tm ×4 at 0.9252 0.2500 0.8880; neighbours 6 O at 2.22–2.29 Å
O ×4 at 0.5755 0.7500 0.5766; neighbours 3 Tm at 2.22–2.29 Å, 2 Sr at 2.59 Å
O ×4 at 0.4835 0.7500 0.2163; neighbours 3 Tm at 2.19–2.22 Å, 2 Sr at 2.74–2.84 Å
O ×4 at 0.8763 0.7500 0.5201; neighbours 3 Tm at 2.27–2.31 Å, 2 Sr at 2.58 Å
O ×4 at 0.7103 0.2500 0.3277; neighbours 3 Tm at 2.24–2.27 Å, 2 Sr at 2.71 Å
Volume 98.6 Å³ per formula unit, formation energy -2515 kJ/mol

---

YbRh2
Space group Fd-3m (No. 227), 24 atoms in the conventional cell, origin choice 2
Cell: a = 7.413 Å
Yb ×8 at 0.6250 0.1250 0.1250; neighbours 12 Rh at 3.07 Å, 4 Yb at 3.21 Å
Rh ×16 at 0.2500 0.0000 0.2500; neighbours 6 Rh at 2.62 Å, 6 Yb at 3.07 Å
Volume 50.9 Å³ per formula unit, formation energy -149 kJ/mol

---

Li2Co3OF6
Space group P1 (No. 1), 48 atoms in the conventional cell
Cell: a = 4.945 Å, b = 10.217 Å, c = 11.582 Å, α = 115.93 °, β = 100.70 °, γ = 92.28 °
Li ×1 at 0.0049 0.2514 0.9999; neighbours 4 F at 1.77–1.92 Å
Li ×1 at 0.1890 0.5209 0.2153; neighbours 3 F at 1.75–1.85 Å, 1 O at 1.89 Å
Li ×1 at 0.4563 0.8231 0.7926; neighbours 4 F at 1.77–1.89 Å
Li ×1 at 0.2200 0.8490 0.4973; neighbours 1 O at 1.81 Å, 3 F at 1.88–1.91 Å
Li ×1 at 0.5098 0.7535 0.0046; neighbours 4 F at 1.81–1.84 Å
Li ×1 at 0.5427 0.0300 0.2157; neighbours 4 F at 1.79–1.84 Å
Li ×1 at 0.8395 0.3151 0.7887; neighbours 1 O at 1.82 Å, 3 F at 1.84–1.87 Å
Li ×1 at 0.7992 0.3391 0.5035; neighbours 3 F at 1.80–1.87 Å, 1 O at 1.91 Å
Co ×1 at 0.6018 0.3478 0.2224; neighbours 1 O at 1.97 Å, 5 F at 2.03–2.13 Å
Co ×1 at 0.2689 0.5206 0.4887; neighbours 1 O at 1.91 Å, 5 F at 2.04–2.22 Å
Co ×1 at 0.4497 0.4679 0.9614; neighbours 1 O at 1.96 Å, 4 F at 2.07–2.11 Å
Co ×1 at 0.8237 0.8371 0.6480; neighbours 1 O at 1.93 Å, 5 F at 2.04–2.17 Å
Co ×1 at 0.6717 0.6746 0.3566; neighbours 2 O at 1.95–1.98 Å, 4 F at 2.05–2.23 Å
Co ×1 at 0.3836 0.1354 0.8001; neighbours 1 O at 1.94 Å, 5 F at 2.01–2.22 Å
Co ×1 at 0.0855 0.8079 0.1915; neighbours 6 F at 1.94–2.28 Å
Co ×1 at 0.7412 0.0229 0.5000; neighbours 2 O at 1.92 Å, 4 F at 2.07–2.41 Å
Co ×1 at 0.0041 0.0087 0.0320; neighbours 6 F at 1.98–2.35 Å
Co ×1 at 0.1461 0.1655 0.3578; neighbours 1 O at 1.92 Å, 5 F at 2.08–2.15 Å
Co ×1 at 0.2796 0.3120 0.6502; neighbours 2 O at 1.94–2.00 Å, 4 F at 2.12–2.20 Å
Co ×1 at 0.8970 0.6283 0.7878; neighbours 6 F at 1.97–2.20 Å
O ×1 at 0.4457 0.5075 0.3517; neighbours 1 Li at 1.89 Å, 3 Co at 1.91–1.98 Å
O ×1 at 0.5878 0.8467 0.5005; neighbours 1 Li at 1.81 Å, 3 Co at 1.93–1.95 Å
O ×1 at 0.2097 0.3049 0.8071; neighbours 1 Li at 1.82 Å, 3 Co at 1.94–1.96 Å
O ×1 at 0.9780 0.1747 0.4974; neighbours 1 Li at 1.91 Å, 3 Co at 1.92–2.00 Å
F ×1 at 0.7998 0.1822 0.0926; neighbours 1 Li at 1.92 Å, 2 Co at 1.99–2.13 Å
F ×1 at 0.3197 0.3833 0.0794; neighbours 2 Li at 1.82–1.84 Å, 2 Co at 2.08–2.13 Å
F ×1 at 0.5794 0.6671 0.6587; neighbours 1 Li at 1.89 Å, 3 Co at 2.13 Å
F ×1 at 0.8365 0.5133 0.2193; neighbours 1 Li at 1.75 Å, 2 Co at 2.03–2.05 Å
F ×1 at 0.0389 0.6869 0.5077; neighbours 1 Li at 1.91 Å, 3 Co at 2.04–2.23 Å
F ×1 at 0.6261 0.9791 0.7882; neighbours 1 Li at 1.80 Å, 2 Co at 2.01–2.08 Å
F ×1 at 0.3525 0.6774 0.2014; neighbours 1 Li at 1.85 Å, 2 Co at 1.94–2.17 Å
F ×1 at 0.1838 0.0876 0.9320; neighbours 1 Li at 1.85 Å, 2 Co at 1.98–2.17 Å
F ×1 at 0.7574 0.6538 0.0585; neighbours 1 Li at 1.82 Å, 2 Co at 2.06–2.11 Å
F ×1 at 0.9522 0.8321 0.3492; neighbours 1 Li at 1.90 Å, 3 Co at 1.97–2.41 Å
F ×1 at 0.1003 0.9863 0.6425; neighbours 1 Li at 1.88 Å, 3 Co at 2.02–2.35 Å
F ×1 at 0.7178 0.3092 0.9271; neighbours 2 Li at 1.77–1.84 Å, 2 Co at 2.09–2.15 Å
F ×1 at 0.2783 0.8864 0.0802; neighbours 2 Li at 1.84 Å, 2 Co at 2.04–2.12 Å
F ×1 at 0.4009 0.0045 0.3414; neighbours 1 Li at 1.84 Å, 3 Co at 2.08–2.28 Å
F ×1 at 0.5754 0.1643 0.6529; neighbours 1 Li at 1.87 Å, 3 Co at 2.07–2.22 Å
F ×1 at 0.8799 0.9835 0.1915; neighbours 1 Li at 1.79 Å, 3 Co at 2.10–2.16 Å
F ×1 at 0.6490 0.4643 0.7746; neighbours 1 Li at 1.87 Å, 2 Co at 1.97–2.16 Å
F ×1 at 0.3406 0.1759 0.2172; neighbours 1 Li at 1.82 Å, 3 Co at 2.08–2.35 Å
F ×1 at 0.4360 0.3414 0.5037; neighbours 1 Li at 1.80 Å, 3 Co at 2.09–2.12 Å
F ×1 at 0.2179 0.6090 0.9130; neighbours 1 Li at 1.81 Å, 2 Co at 2.02–2.07 Å
F ×1 at 0.9310 0.3395 0.3623; neighbours 1 Li at 1.87 Å, 3 Co at 2.09–2.20 Å
F ×1 at 0.0658 0.4898 0.6326; neighbours 1 Li at 1.85 Å, 3 Co at 2.09–2.22 Å
F ×1 at 0.7302 0.8174 0.9234; neighbours 2 Li at 1.83–1.86 Å, 2 Co at 2.06–2.20 Å
F ×1 at 0.0949 0.7954 0.7797; neighbours 1 Li at 1.77 Å, 2 Co at 1.98–2.04 Å
Volume 128.1 Å³ per formula unit, formation energy -2694 kJ/mol